Crystal structures (computed, machine-learned potential, ±3 kJ/mol per atom)

### MgCo2Al2O6
Space group R3 (No. 146), 33 atoms in the conventional cell
Cell: a = 5.021 Å, c = 14.159 Å
Mg ×3; neighbours 6 O at 1.98–2.22 Å
Al ×3; neighbours 6 O at 1.91–1.97 Å
Al ×3; neighbours 6 O at 1.89–1.93 Å
Co ×3; neighbours 6 O at 2.01–2.14 Å
Co ×3; neighbours 6 O at 2.01–2.36 Å
O ×9; neighbours 2 Al at 1.89–1.97 Å, 1 Mg at 1.98 Å, 2 Co at 2.01–2.36 Å
O ×9; neighbours 2 Al at 1.91 Å, 2 Co at 2.01–2.14 Å, 1 Mg at 2.22 Å
Volume 103.1 Å³ per formula unit, formation energy -2667 kJ/mol

### MgCo2Al2O6
Space group R-3 (No. 148), 33 atoms in the conventional cell
Cell: a = 4.963 Å, c = 14.384 Å
Mg ×3; neighbours 6 O at 2.01 Å
Al ×6; neighbours 6 O at 1.86–1.99 Å
Co ×6; neighbours 6 O at 1.99–2.41 Å
O ×18; neighbours 2 Al at 1.86–1.99 Å, 2 Co at 1.99–2.41 Å, 1 Mg at 2.01 Å
Volume 102.3 Å³ per formula unit, formation energy -2664 kJ/mol

### MgCo2Al2O6
Space group P1 (No. 1), 11 atoms in the conventional cell
Cell: a = 4.871 Å, b = 5.219 Å, c = 5.629 Å, α = 92.39 °, β = 114.05 °, γ = 116.94 °
Mg ×1; neighbours 5 O at 1.94–2.15 Å
Al ×1; neighbours 5 O at 1.77–2.10 Å
Al ×1; neighbours 4 O at 1.77–1.84 Å
Co ×1; neighbours 5 O at 1.96–2.21 Å
Co ×1; neighbours 5 O at 1.97–2.20 Å
O ×1; neighbours 1 Al at 1.77 Å, 2 Co at 1.96–2.20 Å, 1 Mg at 2.06 Å
O ×1; neighbours 2 Al at 1.83 Å, 2 Co at 2.01–2.10 Å
O ×1; neighbours 2 Al at 1.77–2.10 Å, 1 Co at 2.00 Å, 1 Mg at 2.15 Å
O ×1; neighbours 1 Al at 1.81 Å, 2 Co at 2.01–2.02 Å, 1 Mg at 2.04 Å
O ×1; neighbours 1 Al at 1.77 Å, 1 Mg at 1.94 Å, 2 Co at 1.97–2.21 Å
O ×1; neighbours 2 Al at 1.83–1.93 Å, 1 Co at 2.04 Å, 1 Mg at 2.13 Å
Volume 111.9 Å³ per formula unit, formation energy -2571 kJ/mol

### CoAlP2NO8
Space group P1 (No. 1), 52 atoms in the conventional cell
Cell: a = 8.690 Å, b = 9.190 Å, c = 9.357 Å, α = 96.12 °, β = 92.08 °, γ = 94.93 °
Al ×1; neighbours 4 O at 1.73–1.75 Å
Al ×1; neighbours 4 O at 1.73–1.75 Å
Al ×1; neighbours 4 O at 1.73–1.74 Å
Al ×1; neighbours 4 O at 1.74 Å
Co ×1; neighbours 4 O at 1.81–1.84 Å
Co ×1; neighbours 4 O at 1.81–1.85 Å
Co ×1; neighbours 4 O at 1.81–1.85 Å
Co ×1; neighbours 4 O at 1.82–1.85 Å
P ×1; neighbours 4 O at 1.52 Å
P ×1; neighbours 4 O at 1.52 Å
P ×1; neighbours 4 O at 1.52 Å
P ×1; neighbours 4 O at 1.52 Å
P ×1; neighbours 4 O at 1.52 Å
P ×1; neighbours 4 O at 1.52–1.54 Å
P ×1; neighbours 4 O at 1.52–1.54 Å
P ×1; neighbours 4 O at 1.52–1.54 Å
N ×1
N ×1
N ×1
N ×1
O ×1; neighbours 1 P at 1.53 Å, 1 Co at 1.84 Å
O ×1; neighbours 1 P at 1.53 Å, 1 Al at 1.75 Å
O ×1; neighbours 1 P at 1.52 Å, 1 Al at 1.75 Å
O ×1; neighbours 1 P at 1.52 Å, 1 Al at 1.74 Å
O ×1; neighbours 1 P at 1.52 Å, 1 Al at 1.74 Å
O ×1; neighbours 1 P at 1.53 Å, 1 Co at 1.81 Å
O ×1; neighbours 1 P at 1.52 Å, 1 Co at 1.81 Å
O ×1; neighbours 1 P at 1.53 Å, 1 Co at 1.82 Å
O ×1; neighbours 1 P at 1.53 Å, 1 Co at 1.83 Å
O ×1; neighbours 1 P at 1.53 Å, 1 Al at 1.73 Å
O ×1; neighbours 1 P at 1.53 Å, 1 Al at 1.74 Å
O ×1; neighbours 1 P at 1.53 Å, 1 Al at 1.73 Å
O ×1; neighbours 1 P at 1.53 Å, 1 Co at 1.84 Å
O ×1; neighbours 1 P at 1.52 Å, 1 Al at 1.74 Å
O ×1; neighbours 1 P at 1.53 Å, 1 Al at 1.75 Å
O ×1; neighbours 1 P at 1.52 Å, 1 Al at 1.74 Å
O ×1; neighbours 1 P at 1.53 Å, 1 Co at 1.81 Å
O ×1; neighbours 1 P at 1.52 Å, 1 Al at 1.73 Å
O ×1; neighbours 1 P at 1.52 Å, 1 Al at 1.73 Å
O ×1; neighbours 1 P at 1.52 Å, 1 Al at 1.73 Å
O ×1; neighbours 1 P at 1.53 Å, 1 Al at 1.74 Å
O ×1; neighbours 1 P at 1.53 Å, 1 Co at 1.84 Å
O ×1; neighbours 1 P at 1.54 Å, 1 Co at 1.82 Å
O ×1; neighbours 1 P at 1.54 Å, 1 Co at 1.85 Å
O ×1; neighbours 1 P at 1.53 Å, 1 Al at 1.75 Å
O ×1; neighbours 1 P at 1.53 Å, 1 Co at 1.85 Å
O ×1; neighbours 1 P at 1.53 Å, 1 Co at 1.85 Å
O ×1; neighbours 1 P at 1.53 Å, 1 Co at 1.85 Å
O ×1; neighbours 1 P at 1.52 Å, 1 Al at 1.74 Å
O ×1; neighbours 1 P at 1.54 Å, 1 Co at 1.83 Å
O ×1; neighbours 1 P at 1.52 Å, 1 Co at 1.83 Å
O ×1; neighbours 1 P at 1.54 Å, 1 Co at 1.83 Å
Volume 184.9 Å³ per formula unit, formation energy -2349 kJ/mol

* * *

Crystal structure (±0.03 eV/atom)

### CoAl2P3NO14
Space group P-1 (No. 2), 42 atoms in the conventional cell
Cell: a = 8.055 Å, b = 8.157 Å, c = 8.668 Å, α = 75.02 °, β = 75.23 °, γ = 79.97 °
Al ×2 at 0.6175 0.7726 0.4250; neighbours 5 O at 1.75–2.10 Å
Al ×2 at 0.2312 0.3905 0.0740; neighbours 5 O at 1.76–2.08 Å
Co ×2 at 0.2484 0.7373 0.2648; neighbours 6 O at 1.63–2.00 Å
P ×2 at 0.9382 0.6636 0.1728; neighbours 4 O at 1.51–1.56 Å
P ×2 at 0.3479 0.0697 0.3119; neighbours 4 O at 1.51–1.56 Å
P ×2 at 0.5043 0.4972 0.2515; neighbours 4 O at 1.50–1.57 Å
N ×2 at 0.1395 0.8552 0.7366
O ×2 at 0.8006 0.6544 0.3313; neighbours 1 P at 1.52 Å, 1 Al at 1.75 Å
O ×2 at 0.3696 0.2180 0.1610; neighbours 1 P at 1.53 Å, 1 Al at 1.77 Å
O ×2 at 0.0330 0.4852 0.1729; neighbours 1 P at 1.52 Å, 1 Al at 1.76 Å
O ×2 at 0.5227 0.9670 0.3211; neighbours 1 P at 1.52 Å, 1 Al at 1.76 Å
O ×2 at 0.8564 0.7313 0.0265; neighbours 1 P at 1.51 Å, 1 Al at 1.80 Å
O ×2 at 0.2712 0.1388 0.4641; neighbours 1 P at 1.51 Å, 1 Al at 1.81 Å
O ×2 at 0.4804 0.6736 0.3001; neighbours 1 P at 1.57 Å, 1 Co at 1.93 Å, 1 Al at 2.10 Å
O ×2 at 0.3272 0.5277 0.1977; neighbours 1 P at 1.57 Å, 1 Co at 1.90 Å, 1 Al at 2.08 Å
O ×2 at 0.5122 0.3502 0.3959; neighbours 1 P at 1.50 Å, 1 Al at 1.80 Å
O ×2 at 0.6536 0.4806 0.1101; neighbours 1 P at 1.50 Å, 1 Al at 1.80 Å
O ×2 at 0.0654 0.7925 0.1622; neighbours 1 P at 1.56 Å, 1 Co at 1.84 Å
O ×2 at 0.2178 0.9604 0.2905; neighbours 1 P at 1.56 Å, 1 Co at 1.86 Å
O ×2 at 0.1445 0.6545 0.4482; neighbours 1 Co at 1.63 Å
O ×2 at 0.3464 0.8840 0.0475; neighbours 1 Co at 2.00 Å
Volume 264.2 Å³ per formula unit, formation energy -1.810 eV/atom